Ca2HgTl polymorphs (calculated, ±3 kJ/mol)

A) P4/mmm, 107.9 Å³ per formula unit, relative energy 0.0 kJ/mol; a = 5.371 Å, c = 3.741 Å
   Ca (0.000, 0.500, 0.500): 4 Tl at 3.27 Å, 4 Hg at 3.27 Å, 6 Ca at 3.74–3.80 Å
   Tl (0.500, 0.500, 0.000): 8 Ca at 3.27 Å
   Hg (0.000, 0.000, 0.000): 8 Ca at 3.27 Å

B) Fm-3m, 108.0 Å³ per formula unit, relative energy 0.2 kJ/mol; a = 7.560 Å
   Ca (0.750, 0.750, 0.250): 4 Tl at 3.27 Å, 4 Hg at 3.27 Å, 6 Ca at 3.78 Å
   Tl (0.500, 0.000, 0.000): 8 Ca at 3.27 Å
   Hg (0.500, 0.500, 0.000): 8 Ca at 3.27 Å

TlHgAsS3 polymorphs (±7 meV/atom)

1) Cmce, 147.4 Å³ per formula unit, relative energy 0 meV/atom
   Tl: 7 S at 3.08–3.47 Å
   Hg: 4 S at 2.48–2.65 Å
   As: 3 S at 2.23–2.26 Å
   S: 1 As at 2.23–2.26 Å, 1 to 2 Hg at 2.48–2.65 Å, 1 to 3 Tl at 3.08–3.47 Å
2) C2, 153.3 Å³ per formula unit, relative energy 59 meV/atom
   Tl: 5 to 6 S at 2.82–3.44 Å
   Hg: 4 S at 2.49–2.77 Å
   As: 3 S at 2.23–2.30 Å
   S: 1 As at 2.23–2.30 Å, 1 to 2 Hg at 2.49–2.77 Å, 1 to 3 Tl at 2.82–3.44 Å